## CoAsSe polymorphs (computed, machine-learned potential, ±1.9 kJ/mol)

a) P2_13, 46.7 Å³ per formula unit, energy above the lowest 0.6 kJ/mol; a = 5.717 Å
   Co (0.002, 0.998, 0.498): 3 As at 2.36 Å, 3 Se at 2.39 Å
   As (0.622, 0.378, 0.878): 3 Co at 2.36 Å, 1 Se at 2.42 Å
   Se (0.378, 0.622, 0.122): 3 Co at 2.39 Å, 1 As at 2.42 Å
b) Pbca, 47.4 Å³ per formula unit, energy above the lowest 0.0 kJ/mol; a = 5.726 Å, b = 5.795 Å, c = 11.434 Å
   Co (0.503, 0.678, 0.373): 3 As at 2.33 Å, 3 Se at 2.37–2.41 Å
   As (0.869, 0.814, 0.434): 3 Co at 2.33 Å, 1 Se at 2.44 Å
   Se (0.621, 0.561, 0.180): 3 Co at 2.37–2.41 Å, 1 As at 2.44 Å
c) P2/m, 48.1 Å³ per formula unit, energy above the lowest 23.4 kJ/mol; a = 4.779 Å, b = 3.511 Å, c = 5.735 Å, β = 91.0 °
   Co (0.500, 0.500, 0.500): 4 Se at 2.36 Å, 2 As at 2.37 Å
   Co (0.000, 0.000, 0.000): 2 Se at 2.31 Å, 4 As at 2.38 Å
   As (0.296, 0.500, 0.873): 3 Co at 2.37 Å, 1 As at 2.42 Å
   Se (0.789, 0.000, 0.635): 3 Co at 2.31–2.36 Å, 1 Se at 2.56 Å